Crystal structures (computed, ±0.03 eV per atom)

### Na8ZnHf3Si4P2O24
Space group P1 (No. 1), 126 atoms in the conventional cell
Cell: a = 9.085 Å, b = 9.093 Å, c = 21.900 Å, α = 90.25 °, β = 90.12 °, γ = 119.95 °
Na: neighbours 6 to 8 O at 2.29–3.05 Å
Hf: neighbours 6 O at 1.96–2.21 Å
Zn: neighbours 4 to 5 O at 1.93–2.33 Å
Si: neighbours 4 O at 1.60–1.65 Å
P: neighbours 4 O at 1.51–1.57 Å
O: neighbours 0 to 1 P at 1.51–1.57 Å, 0 to 1 Zn at 1.93–2.33 Å, 0 to 3 Na at 2.29–3.05 Å, 0 to 1 Hf at 1.96–2.21 Å, 0 to 1 Si at 1.60–1.65 Å
Volume 522.5 Å³ per formula unit, formation energy -122.73 eV per formula unit

### Na3HfZrSi2PO12
Space group P1 (No. 1), 80 atoms in the conventional cell
Cell: a = 9.011 Å, b = 9.052 Å, c = 12.872 Å, α = 89.99 °, β = 89.45 °, γ = 89.99 °
Na: neighbours 6 to 8 O at 2.34–3.04 Å
Hf: neighbours 6 O at 1.95–2.21 Å
Zr: neighbours 6 O at 1.96–2.23 Å
Si: neighbours 4 O at 1.61–1.64 Å
P: neighbours 4 O at 1.53 Å
O: neighbours 0 to 1 Si at 1.61–1.64 Å, 0 to 1 Hf at 1.95–2.21 Å, 1 to 3 Na at 2.34–3.04 Å, 0 to 1 Zr at 1.96–2.23 Å, 0 to 1 P at 1.53 Å
Volume 262.5 Å³ per formula unit, formation energy -61.97 eV per formula unit

### Na3Hf2Zr2SiP5O24
Space group P1 (No. 1), 111 atoms in the conventional cell
Cell: a = 8.843 Å, b = 8.875 Å, c = 22.442 Å, α = 89.76 °, β = 89.83 °, γ = 60.14 °
Na: neighbours 6 to 8 O at 2.34–2.95 Å
Hf: neighbours 6 O at 1.94–2.15 Å
Zr: neighbours 6 O at 1.98–2.15 Å
Si: neighbours 4 O at 1.60–1.63 Å
P: neighbours 4 O at 1.52–1.54 Å
O: neighbours 0 to 1 P at 1.52–1.54 Å, 0 to 1 Zr at 1.98–2.15 Å, 0 to 1 Hf at 1.94–2.15 Å, 0 to 2 Na at 2.34–2.95 Å, 0 to 1 Si at 1.60–1.63 Å
Volume 509.1 Å³ per formula unit, formation energy -113.59 eV per formula unit

### Na7Hf2Zr2Si5PO24
Space group P1 (No. 1), 123 atoms in the conventional cell
Cell: a = 9.105 Å, b = 9.105 Å, c = 22.091 Å, α = 89.75 °, β = 89.64 °, γ = 60.00 °
Na: neighbours 6 to 8 O at 2.35–3.04 Å
Hf: neighbours 6 O at 1.96–2.23 Å
Zr: neighbours 6 O at 2.01–2.19 Å
Si: neighbours 4 O at 1.61–1.64 Å
P: neighbours 4 O at 1.52–1.54 Å
O: neighbours 0 to 1 Si at 1.61–1.64 Å, 0 to 1 Hf at 1.96–2.23 Å, 0 to 3 Na at 2.35–3.04 Å, 0 to 1 Zr at 2.01–2.19 Å, 0 to 1 P at 1.52–1.54 Å
Volume 528.7 Å³ per formula unit, formation energy -127.07 eV per formula unit

### Na5Hf2Zr2Si3P3O24
Space group P1 (No. 1), 117 atoms in the conventional cell
Cell: a = 8.989 Å, b = 8.995 Å, c = 22.318 Å, α = 89.92 °, β = 89.90 °, γ = 60.03 °
Na: neighbours 6 to 8 O at 2.34–3.00 Å
Hf: neighbours 6 O at 1.96–2.20 Å
Zr: neighbours 6 O at 1.97–2.21 Å
Si: neighbours 4 O at 1.60–1.64 Å
P: neighbours 4 O at 1.52–1.55 Å
O: neighbours 0 to 1 P at 1.52–1.55 Å, 0 to 1 Zr at 1.97–2.21 Å, 0 to 3 Na at 2.34–3.00 Å, 0 to 1 Si at 1.60–1.64 Å, 0 to 1 Hf at 1.96–2.20 Å
Volume 521.1 Å³ per formula unit, formation energy -120.17 eV per formula unit

### NaHf3TaP6O24
Space group P3 (No. 143), 105 atoms in the conventional cell
Cell: a = 8.758 Å, c = 22.447 Å
Na ×1 at 0.3333 0.6667 0.0001; neighbours 6 O at 2.50–2.55 Å
Na ×1 at 0.0000 0.0000 0.8333; neighbours 6 O at 2.50–2.56 Å
Na ×1 at 0.0000 0.0000 0.3335; neighbours 6 O at 2.52 Å
Hf ×1 at 0.3333 0.6667 0.3620; neighbours 6 O at 2.04–2.06 Å
Hf ×1 at 0.3333 0.6667 0.8576; neighbours 6 O at 2.03–2.06 Å
Hf ×1 at 0.0000 0.0000 0.6866; neighbours 6 O at 2.05 Å
Hf ×1 at 0.0000 0.0000 0.1885; neighbours 6 O at 2.02–2.07 Å
Hf ×1 at 0.0000 0.0000 0.9778; neighbours 6 O at 2.05 Å
Hf ×1 at 0.0000 0.0000 0.4788; neighbours 6 O at 2.05 Å
Hf ×1 at 0.6667 0.3333 0.0244; neighbours 6 O at 2.04 Å
Hf ×1 at 0.6667 0.3333 0.3047; neighbours 6 O at 2.04–2.06 Å
Hf ×1 at 0.6667 0.3333 0.8076; neighbours 6 O at 2.05 Å
Ta ×1 at 0.3333 0.6667 0.6453; neighbours 6 O at 1.95 Å
Ta ×1 at 0.3333 0.6667 0.1470; neighbours 6 O at 1.93–1.98 Å
Ta ×1 at 0.6667 0.3333 0.5211; neighbours 6 O at 1.95 Å
P ×3 at 0.6207 0.6734 0.2524; neighbours 4 O at 1.51–1.56 Å
P ×3 at 0.6226 0.9507 0.7507; neighbours 4 O at 1.51–1.55 Å
P ×3 at 0.2921 1.0000 0.5829; neighbours 4 O at 1.52–1.54 Å
P ×3 at 0.2856 0.2941 0.0834; neighbours 4 O at 1.51–1.55 Å
P ×3 at 0.9539 0.3313 0.9163; neighbours 4 O at 1.52–1.53 Å
P ×3 at 0.9452 0.6204 0.4145; neighbours 4 O at 1.51–1.55 Å
O ×3 at 0.5369 0.7044 0.3064; neighbours 1 P at 1.51 Å, 1 Hf at 2.06 Å
O ×3 at 0.5365 0.8421 0.8061; neighbours 1 P at 1.52 Å, 1 Hf at 2.03 Å
O ×3 at 0.1464 0.6556 0.6956; neighbours 1 P at 1.55 Å, 1 Ta at 1.95 Å
O ×3 at 0.1517 0.4842 0.1956; neighbours 1 P at 1.56 Å, 1 Ta at 1.93 Å
O ×3 at 0.2124 0.0392 0.6366; neighbours 1 P at 1.52 Å, 1 Hf at 2.05 Å
O ×3 at 0.1959 0.1885 0.1390; neighbours 1 P at 1.52 Å, 1 Hf at 2.02 Å
O ×3 at 0.7873 0.9565 0.0288; neighbours 1 P at 1.52 Å, 1 Hf at 2.05 Å
O ×3 at 0.7888 0.8239 0.5286; neighbours 1 P at 1.52 Å, 1 Hf at 2.05 Å
O ×3 at 0.8626 0.3444 0.9719; neighbours 1 P at 1.52 Å, 1 Hf at 2.04 Å
O ×3 at 0.8479 0.5142 0.4708; neighbours 1 P at 1.55 Å, 1 Ta at 1.95 Å
O ×3 at 0.4620 0.2942 0.3600; neighbours 1 P at 1.51 Å, 1 Hf at 2.06 Å
O ×3 at 0.4690 0.1474 0.8601; neighbours 1 P at 1.52 Å, 1 Hf at 2.05 Å
O ×3 at 0.3763 0.4959 0.4112; neighbours 1 P at 1.51 Å, 1 Hf at 2.04 Å
O ×3 at 0.3549 0.8607 0.9149; neighbours 1 P at 1.53 Å, 1 Hf at 2.06 Å, 1 Na at 2.50 Å
O ×3 at 0.3127 0.8388 0.5952; neighbours 1 P at 1.54 Å, 1 Ta at 1.96 Å
O ×3 at 0.3127 0.4823 0.0909; neighbours 1 P at 1.55 Å, 1 Ta at 1.98 Å, 1 Na at 2.55 Å
O ×3 at 0.0340 0.8370 0.7441; neighbours 1 P at 1.53 Å, 1 Hf at 2.05 Å, 1 Na at 2.56 Å
O ×3 at 0.0176 0.1912 0.2471; neighbours 1 P at 1.52 Å, 1 Hf at 2.07 Å, 1 Na at 2.52 Å
O ×3 at 0.9703 0.1650 0.9189; neighbours 1 P at 1.53 Å, 1 Hf at 2.07 Å, 1 Na at 2.50 Å
O ×3 at 0.9757 0.8072 0.4208; neighbours 1 P at 1.53 Å, 1 Hf at 2.06 Å, 1 Na at 2.53 Å
O ×3 at 0.6895 0.1536 0.0761; neighbours 1 P at 1.51 Å, 1 Hf at 2.04 Å
O ×3 at 0.6792 0.5228 0.5712; neighbours 1 P at 1.53 Å, 1 Ta at 1.96 Å
O ×3 at 0.6183 0.4997 0.2552; neighbours 1 P at 1.51 Å, 1 Hf at 2.04 Å
O ×3 at 0.6397 0.1305 0.7541; neighbours 1 P at 1.51 Å, 1 Hf at 2.06 Å
Volume 497.0 Å³ per formula unit, formation energy -105.38 eV per formula unit

### NaHfTiP3O12
Space group P3 (No. 143), 108 atoms in the conventional cell
Cell: a = 8.633 Å, c = 22.071 Å
Na ×1 at 0.6667 0.3333 0.5032; neighbours 6 O at 2.38–2.47 Å
Na ×1 at 0.6667 0.3333 0.0033; neighbours 6 O at 2.47–2.54 Å
Na ×1 at 0.3333 0.6667 0.8285; neighbours 6 O at 2.48 Å
Na ×1 at 0.3333 0.6667 0.3372; neighbours 6 O at 2.41–2.51 Å
Na ×1 at 0.0000 0.0000 0.1706; neighbours 6 O at 2.43–2.51 Å
Na ×1 at 0.0000 0.0000 0.6616; neighbours 6 O at 2.42–2.44 Å
Hf ×1 at 0.6667 0.3333 0.3615; neighbours 6 O at 2.01–2.08 Å
Hf ×1 at 0.6667 0.3333 0.8518; neighbours 6 O at 2.03–2.06 Å
Hf ×1 at 0.3333 0.6667 0.1921; neighbours 6 O at 2.01–2.07 Å
Hf ×1 at 0.3333 0.6667 0.9794; neighbours 6 O at 2.04–2.07 Å
Hf ×1 at 0.0000 0.0000 0.0228; neighbours 6 O at 2.02–2.06 Å
Hf ×1 at 0.0000 0.0000 0.8059; neighbours 6 O at 2.02–2.08 Å
Ti ×1 at 0.6667 0.3333 0.6416; neighbours 6 O at 1.89–1.99 Å
Ti ×1 at 0.6667 0.3333 0.1509; neighbours 6 O at 1.91–1.96 Å
Ti ×1 at 0.3333 0.6667 0.6828; neighbours 6 O at 1.90–1.96 Å
Ti ×1 at 0.3333 0.6667 0.4793; neighbours 6 O at 1.90–1.99 Å
Ti ×1 at 0.0000 0.0000 0.5227; neighbours 6 O at 1.88–1.98 Å
Ti ×1 at 0.0000 0.0000 0.3151; neighbours 6 O at 1.91–1.98 Å
P ×3 at 0.9518 0.3240 0.2540; neighbours 4 O at 1.52–1.54 Å
P ×3 at 0.9603 0.6203 0.7430; neighbours 4 O at 1.52 Å
P ×3 at 0.6222 0.6655 0.5811; neighbours 4 O at 1.53 Å
P ×3 at 0.6249 0.9671 0.0868; neighbours 4 O at 1.52 Å
P ×3 at 0.2909 0.9981 0.9144; neighbours 4 O at 1.52 Å
P ×3 at 0.2800 0.2897 0.4198; neighbours 4 O at 1.53 Å
O ×3 at 0.8649 0.3433 0.3111; neighbours 1 P at 1.52 Å, 1 Hf at 2.01 Å
O ×3 at 0.8729 0.5168 0.8007; neighbours 1 P at 1.52 Å, 1 Hf at 2.03 Å
O ×3 at 0.4781 0.3237 0.6877; neighbours 1 P at 1.53 Å, 1 Ti at 1.89 Å
O ×3 at 0.4699 0.1605 0.1980; neighbours 1 P at 1.54 Å, 1 Ti at 1.91 Å
O ×3 at 0.5279 0.6846 0.6369; neighbours 1 P at 1.53 Å, 1 Ti at 1.90 Å
O ×3 at 0.5375 0.8513 0.1421; neighbours 1 P at 1.52 Å, 1 Hf at 2.01 Å
O ×3 at 0.1244 0.6426 0.0295; neighbours 1 P at 1.53 Å, 1 Hf at 2.04 Å
O ×3 at 0.1380 0.4901 0.5248; neighbours 1 P at 1.54 Å, 1 Ti at 1.90 Å
O ×3 at 0.1963 0.0071 0.9712; neighbours 1 P at 1.52 Å, 1 Hf at 2.02 Å
O ×3 at 0.1835 0.1812 0.4760; neighbours 1 P at 1.53 Å, 1 Ti at 1.88 Å
O ×3 at 0.8058 0.9802 0.3625; neighbours 1 P at 1.54 Å, 1 Ti at 1.91 Å
O ×3 at 0.7992 0.8141 0.8572; neighbours 1 P at 1.53 Å, 1 Hf at 2.02 Å
O ×3 at 0.6922 0.1575 0.4194; neighbours 1 P at 1.53 Å, 1 Hf at 2.08 Å, 1 Na at 2.47 Å
O ×3 at 0.6929 0.5262 0.9126; neighbours 1 P at 1.52 Å, 1 Hf at 2.06 Å, 1 Na at 2.54 Å
O ×3 at 0.6396 0.4981 0.5849; neighbours 1 P at 1.53 Å, 1 Ti at 1.99 Å, 1 Na at 2.38 Å
O ×3 at 0.6325 0.1464 0.0929; neighbours 1 P at 1.52 Å, 1 Ti at 1.96 Å, 1 Na at 2.47 Å
O ×3 at 0.3602 0.5055 0.7389; neighbours 1 P at 1.52 Å, 1 Ti at 1.96 Å, 1 Na at 2.50 Å
O ×3 at 0.3516 0.8624 0.2504; neighbours 1 P at 1.52 Å, 1 Hf at 2.07 Å, 1 Na at 2.51 Å
O ×3 at 0.3118 0.8335 0.9167; neighbours 1 P at 1.52 Å, 1 Hf at 2.07 Å, 1 Na at 2.48 Å
O ×3 at 0.2986 0.4748 0.4217; neighbours 1 P at 1.53 Å, 1 Ti at 1.99 Å, 1 Na at 2.41 Å
O ×3 at 0.0039 0.8176 0.0824; neighbours 1 P at 1.52 Å, 1 Hf at 2.06 Å, 1 Na at 2.51 Å
O ×3 at 0.0225 0.1914 0.5779; neighbours 1 P at 1.53 Å, 1 Ti at 1.98 Å, 1 Na at 2.42 Å
O ×3 at 0.9674 0.1559 0.2572; neighbours 1 P at 1.53 Å, 1 Ti at 1.98 Å, 1 Na at 2.43 Å
O ×3 at 0.9768 0.8047 0.7451; neighbours 1 P at 1.53 Å, 1 Hf at 2.08 Å, 1 Na at 2.44 Å
Volume 237.4 Å³ per formula unit, formation energy -53.13 eV per formula unit

### Na3YHf3P6O24
Space group P1 (No. 1), 111 atoms in the conventional cell
Cell: a = 8.846 Å, b = 8.904 Å, c = 22.577 Å, α = 89.94 °, β = 89.98 °, γ = 60.27 °
Na: neighbours 5 to 8 O at 2.31–3.05 Å
Y: neighbours 6 O at 2.12–2.30 Å
Hf: neighbours 6 O at 2.01–2.14 Å
P: neighbours 4 O at 1.50–1.56 Å
O: neighbours 1 P at 1.50–1.56 Å, 0 to 1 Y at 2.12–2.30 Å, 0 to 2 Na at 2.31–3.05 Å, 0 to 1 Hf at 2.01–2.14 Å
Volume 514.7 Å³ per formula unit, formation energy -113.22 eV per formula unit


Crystal structures (±0.7 kcal/mol per atom)

Na2YHfP3O12
Space group Cc (No. 9), 76 atoms in the conventional cell
Cell: a = 15.586 Å, b = 8.981 Å, c = 9.103 Å, β = 124.18 °
Na ×4 at 0.0088 0.5985 0.7568; neighbours 8 O at 2.38–2.77 Å
Na ×4 at 0.7511 0.7313 0.5005; neighbours 6 O at 2.44–2.83 Å
Y ×4 at 0.1058 0.2425 0.0594; neighbours 6 O at 2.13–2.24 Å
Hf ×4 at 0.8972 0.7573 0.9445; neighbours 6 O at 2.02–2.16 Å
P ×4 at 0.1439 0.3850 0.7298; neighbours 4 O at 1.51–1.56 Å
P ×4 at 0.9932 0.9474 0.7498; neighbours 4 O at 1.50–1.55 Å
P ×4 at 0.8615 0.4022 0.7702; neighbours 4 O at 1.51–1.57 Å
O ×4 at 0.1234 0.3541 0.8706; neighbours 1 P at 1.51 Å, 1 Y at 2.14 Å, 1 Na at 2.65 Å
O ×4 at 0.0494 0.0387 0.9163; neighbours 1 P at 1.50 Å, 1 Y at 2.13 Å
O ×4 at 0.9542 0.3556 0.9501; neighbours 1 P at 1.51 Å, 1 Y at 2.23 Å, 1 Na at 2.45 Å
O ×4 at 0.8766 0.6450 0.1206; neighbours 1 P at 1.57 Å, 1 Hf at 2.07 Å, 1 Na at 2.77 Å
O ×4 at 0.9393 0.9487 0.0852; neighbours 1 P at 1.55 Å, 1 Hf at 2.02 Å
O ×4 at 0.0484 0.6724 0.0500; neighbours 1 P at 1.56 Å, 1 Hf at 2.12 Å, 1 Na at 2.47 Å
O ×4 at 0.7644 0.6624 0.2436; neighbours 1 P at 1.51 Å, 1 Y at 2.19 Å, 1 Na at 2.54 Å
O ×4 at 0.0697 0.1596 0.2510; neighbours 1 P at 1.53 Å, 1 Y at 2.24 Å, 2 Na at 2.38–2.52 Å
O ×4 at 0.1575 0.4478 0.2278; neighbours 1 P at 1.52 Å, 1 Y at 2.24 Å, 2 Na at 2.51–2.83 Å
O ×4 at 0.2411 0.3032 0.7674; neighbours 1 P at 1.54 Å, 1 Hf at 2.07 Å, 1 Na at 2.60 Å
O ×4 at 0.9083 0.8523 0.7436; neighbours 1 P at 1.55 Å, 1 Hf at 2.11 Å, 2 Na at 2.45–2.73 Å
O ×4 at 0.8562 0.5744 0.7626; neighbours 1 P at 1.55 Å, 1 Hf at 2.16 Å, 2 Na at 2.42–2.44 Å
Volume 263.5 Å³ per formula unit, formation energy -1331 kcal/mol

Na5Y3HfP6O24
Space group P1 (No. 1), 117 atoms in the conventional cell
Cell: a = 9.032 Å, b = 9.077 Å, c = 22.377 Å, α = 90.36 °, β = 90.09 °, γ = 119.63 °
Na: neighbours 5 to 8 O at 2.25–3.03 Å
Y: neighbours 6 to 7 O at 2.15–2.69 Å
Hf: neighbours 6 O at 2.04–2.11 Å
P: neighbours 4 O at 1.51–1.57 Å
O: neighbours 1 P at 1.51–1.57 Å, 0 to 2 Y at 2.15–2.69 Å, 0 to 3 Na at 2.25–3.03 Å, 0 to 1 Hf at 2.04–2.11 Å
Volume 531.5 Å³ per formula unit, formation energy -2734 kcal/mol

Na4ZnHf3P6O24
Space group P1 (No. 1), 114 atoms in the conventional cell
Cell: a = 8.836 Å, b = 8.836 Å, c = 22.230 Å, α = 89.99 °, β = 89.97 °, γ = 60.20 °
Na: neighbours 5 to 8 O at 2.24–2.99 Å
Hf: neighbours 6 O at 1.99–2.13 Å
Zn: neighbours 5 to 6 O at 1.98–2.24 Å
P: neighbours 4 O at 1.49–1.57 Å
O: neighbours 1 P at 1.49–1.57 Å, 0 to 1 Zn at 1.98–2.24 Å, 0 to 3 Na at 2.24–2.99 Å, 0 to 1 Hf at 1.99–2.13 Å
Volume 502.0 Å³ per formula unit, formation energy -2527 kcal/mol